## Crystal structures (computed, machine-learned potential, ±3 kJ/mol per atom)

Rb2LiTmCl6
Space group Fm-3m (No. 225), 40 atoms in the conventional cell
Cell: a = 10.182 Å
Rb ×8 at 0.7500 0.2500 0.2500; neighbours 12 Cl at 3.60 Å
Li ×4 at 0.0000 0.0000 0.5000; neighbours 6 Cl at 2.52 Å
Tm ×4 at 0.0000 0.0000 0.0000; neighbours 6 Cl at 2.58 Å
Cl ×24 at 0.7529 0.0000 0.5000; neighbours 1 Li at 2.52 Å, 1 Tm at 2.58 Å, 4 Rb at 3.60 Å
Volume 263.9 Å³ per formula unit, formation energy -2355 kJ/mol

---

Rb2LiVCl6
Space group P-3m1 (No. 164), 10 atoms in the conventional cell
Cell: a = 6.901 Å, c = 5.937 Å
Rb ×2 at 0.3333 0.6667 0.7567; neighbours 12 Cl at 3.45–3.72 Å
Li ×1 at 0.0000 0.0000 0.5000; neighbours 6 Cl at 2.48 Å
V ×1 at 0.0000 0.0000 0.0000; neighbours 6 Cl at 2.38 Å
Cl ×6 at 0.8391 0.1609 0.7648; neighbours 1 V at 2.38 Å, 1 Li at 2.48 Å, 4 Rb at 3.45–3.72 Å
Volume 244.9 Å³ per formula unit, formation energy -1938 kJ/mol

---

Rb2LiVCl6
Space group Fm-3m (No. 225), 40 atoms in the conventional cell
Cell: a = 9.822 Å
Rb ×8 at 0.2500 0.7500 0.2500; neighbours 12 Cl at 3.47 Å
Li ×4 at 0.0000 0.0000 0.0000; neighbours 6 Cl at 2.53 Å
V ×4 at 0.5000 0.0000 0.0000; neighbours 6 Cl at 2.38 Å
Cl ×24 at 0.7421 0.0000 0.0000; neighbours 1 V at 2.38 Å, 1 Li at 2.53 Å, 4 Rb at 3.47 Å
Volume 236.9 Å³ per formula unit, formation energy -1933 kJ/mol

---

Rb2LiYCl6
Space group Fm-3m (No. 225), 40 atoms in the conventional cell
Cell: a = 10.228 Å
Rb ×8 at 0.2500 0.7500 0.2500; neighbours 12 Cl at 3.62 Å
Li ×4 at 0.5000 0.0000 0.0000; neighbours 6 Cl at 2.51 Å
Y ×4 at 0.0000 0.0000 0.0000; neighbours 6 Cl at 2.60 Å
Cl ×24 at 0.2542 0.5000 0.5000; neighbours 1 Li at 2.51 Å, 1 Y at 2.60 Å, 4 Rb at 3.62 Å
Volume 267.5 Å³ per formula unit, formation energy -2365 kJ/mol

---

Rb2LiYbCl6
Space group Fm-3m (No. 225), 40 atoms in the conventional cell
Cell: a = 10.164 Å
Rb ×8 at 0.7500 0.2500 0.7500; neighbours 12 Cl at 3.59 Å
Li ×4 at 0.5000 0.5000 0.5000; neighbours 6 Cl at 2.52 Å
Yb ×4 at 0.5000 0.5000 0.0000; neighbours 6 Cl at 2.57 Å
Cl ×24 at 0.7524 0.0000 0.5000; neighbours 1 Li at 2.52 Å, 1 Yb at 2.57 Å, 4 Rb at 3.59 Å
Volume 262.5 Å³ per formula unit, formation energy -2288 kJ/mol

---

Li3SbCl6
Space group Fm-3m (No. 225), 40 atoms in the conventional cell
Cell: a = 10.098 Å
Li ×8 at 0.2500 0.7500 0.7500
Li ×4 at 0.0000 0.0000 0.0000; neighbours 6 Cl at 2.45 Å
Sb ×4 at 0.5000 0.0000 0.0000; neighbours 6 Cl at 2.60 Å
Cl ×24 at 0.7570 0.5000 0.5000; neighbours 1 Li at 2.45 Å, 1 Sb at 2.60 Å
Volume 257.5 Å³ per formula unit, formation energy -1294 kJ/mol

---

Li3ScCl6
Space group C2 (No. 5), 80 atoms in the conventional cell
Cell: a = 6.278 Å, b = 10.838 Å, c = 23.682 Å, β = 95.19 °
Li ×4 at 0.8746 0.9566 0.6248; neighbours 6 Cl at 2.49–2.62 Å
Li ×4 at 0.3769 0.9591 0.1249; neighbours 6 Cl at 2.49–2.60 Å
Li ×4 at 0.3745 0.7927 0.6250; neighbours 6 Cl at 2.50–2.58 Å
Li ×4 at 0.2498 0.9588 0.7500; neighbours 6 Cl at 2.51–2.62 Å
Li ×2 at 0.5000 0.1251 0.0000; neighbours 6 Cl at 2.51–2.63 Å
Li ×2 at 0.5000 0.9588 0.5000; neighbours 6 Cl at 2.51–2.62 Å
Li ×4 at 0.3730 0.2909 0.1251; neighbours 6 Cl at 2.49–2.61 Å
Sc ×4 at 0.3745 0.1264 0.6251; neighbours 6 Cl at 2.47 Å
Sc ×4 at 0.3777 0.6259 0.1249; neighbours 6 Cl at 2.47 Å
Cl ×4 at 0.5473 0.9622 0.6860; neighbours 1 Sc at 2.48 Å, 3 Li at 2.51–2.62 Å
Cl ×4 at 0.4244 0.1208 0.8147; neighbours 1 Sc at 2.48 Å, 3 Li at 2.51–2.59 Å
Cl ×4 at 0.7978 0.9623 0.4361; neighbours 1 Sc at 2.48 Å, 3 Li at 2.51–2.62 Å
Cl ×4 at 0.9514 0.9597 0.8154; neighbours 1 Sc at 2.47 Å, 3 Li at 2.50–2.60 Å
Cl ×4 at 0.6795 0.1198 0.5660; neighbours 1 Sc at 2.47 Å, 3 Li at 2.50–2.58 Å
Cl ×4 at 0.5615 0.2909 0.6834; neighbours 1 Sc at 2.48 Å, 3 Li at 2.49–2.62 Å
Cl ×4 at 0.4310 0.6194 0.3161; neighbours 1 Sc at 2.47 Å, 3 Li at 2.50–2.58 Å
Cl ×4 at 0.3118 0.9674 0.9361; neighbours 1 Sc at 2.48 Å, 3 Li at 2.51–2.61 Å
Cl ×4 at 0.3123 0.7908 0.4333; neighbours 1 Sc at 2.48 Å, 3 Li at 2.49–2.62 Å
Cl ×4 at 0.4404 0.7920 0.8167; neighbours 1 Sc at 2.48 Å, 3 Li at 2.49–2.62 Å
Cl ×4 at 0.1882 0.1244 0.0672; neighbours 1 Sc at 2.48 Å, 3 Li at 2.49–2.63 Å
Cl ×4 at 0.3151 0.2849 0.9347; neighbours 1 Sc at 2.47 Å, 3 Li at 2.52–2.59 Å
Volume 200.6 Å³ per formula unit, formation energy -2181 kJ/mol

---

Li3ScCl6
Space group Fm-3m (No. 225), 40 atoms in the conventional cell
Cell: a = 9.777 Å
Li ×8 at 0.2500 0.7500 0.7500
Li ×4 at 0.0000 0.0000 0.0000; neighbours 6 Cl at 2.44 Å
Sc ×4 at 0.0000 0.0000 0.5000; neighbours 6 Cl at 2.44 Å
Cl ×24 at 0.2500 0.5000 0.0000; neighbours 1 Li at 2.44 Å, 1 Sc at 2.44 Å
Volume 233.7 Å³ per formula unit, formation energy -1941 kJ/mol